## Lowest-energy products of mixtures of solids, 0 K (calculated, machine-learned potential)

IrO2 + B2O3: no products of lower energy found
TbCl3 + LaCl3: no products of lower energy found
2 GaF3 + 3 Mg -> 2 Ga + 3 MgF2   -1112 ± 20 kJ/mol
Tm2Te3 + Tl: no products of lower energy found
3 Np2O5 + 10 Dy -> 6 Np + 5 Dy2O3   -2831 ± 60 kJ/mol
2 KCl + PbCl4 -> K2PbCl6   -66 ± 6 kJ/mol

---

NaBr + Lu: no products of lower energy found
LuCl3 + PrCl3: no products of lower energy found
TmN + GdN: no products of lower energy found
GeF4 + CdF2: no products of lower energy found
3 TcBr4 + 4 Ce = 3 Tc + 4 CeBr3   -2834 ± 40 kJ/mol
4 CoO + 2 Cr = 3 Co + CoCr2O4   -494 ± 19 kJ/mol